Polymorphs of Nb3Cr8Al (computed, ±7 meV/atom)

a) P3m1, 165.9 Å³ per formula unit, relative energy 19 meV/atom; a = 4.894 Å, c = 7.997 Å
   Nb (0.667, 0.333, 0.442): 12 Cr at 2.81–2.88 Å, 3 Al at 2.99 Å, 1 Nb at 3.05 Å
   Nb (0.667, 0.333, 0.060): 12 Cr at 2.85–2.89 Å, 4 Nb at 2.99–3.05 Å
   Nb (0.000, 0.000, 0.937): 12 Cr at 2.87 Å, 1 Al at 2.98 Å, 3 Nb at 2.99 Å
   Al (0.000, 0.000, 0.564): 12 Cr at 2.85–2.87 Å, 4 Nb at 2.98 Å
   Cr (0.333, 0.667, 0.499): 6 Cr at 2.45 Å, 3 Nb at 2.86 Å, 3 Al at 2.87 Å
   Cr (0.333, 0.667, 0.999): 6 Cr at 2.47 Å, 6 Nb at 2.87 Å
   Cr (0.503, 0.006, 0.748): 6 Cr at 2.40–2.49 Å, 4 Nb at 2.81–2.88 Å, 2 Al at 2.86 Å
   Cr (0.163, 0.325, 0.252): 6 Cr at 2.39–2.51 Å, 1 Al at 2.85 Å, 5 Nb at 2.87–2.89 Å

b) R3m, 165.5 Å³ per formula unit, relative energy 0 meV/atom; a = 4.892 Å, c = 23.954 Å
   Nb (0.000, 0.000, 0.625): 12 Cr at 2.87 Å, 4 Nb at 3.00–3.02 Å
   Nb (0.667, 0.333, 0.335): 12 Cr at 2.86–2.91 Å, 1 Al at 2.97 Å, 3 Nb at 3.00 Å
   Nb (0.000, 0.000, 0.499): 12 Cr at 2.83–2.87 Å, 3 Al at 2.99 Å, 1 Nb at 3.02 Å
   Al (0.667, 0.333, 0.458): 12 Cr at 2.85–2.87 Å, 4 Nb at 2.97–2.99 Å
   Cr (0.167, 0.833, 0.396): 6 Cr at 2.43–2.46 Å, 4 Nb at 2.83–2.88 Å, 2 Al at 2.86 Å
   Cr (0.501, 0.499, 0.562): 6 Cr at 2.43–2.46 Å, 1 Al at 2.85 Å, 5 Nb at 2.87–2.91 Å
   Cr (0.333, 0.667, 0.479): 6 Cr at 2.43 Å, 3 Nb at 2.86 Å, 3 Al at 2.87 Å
   Cr (0.667, 0.333, 0.646): 6 Cr at 2.45 Å, 6 Nb at 2.87 Å

Polymorphs of Nb3N2Cl7O5 (±3 kcal/mol)

1) P1, 408.6 Å³ per formula unit, relative energy 0.0 kcal/mol; a = 8.266 Å, b = 10.148 Å, c = 11.112 Å, α = 74.7 °, β = 90.0 °, γ = 66.3 °
   Nb: 3 to 4 O at 1.75–2.20 Å, 2 Cl at 2.25–2.74 Å
   N: 1 Cl at 1.61 Å
   Cl: 0 to 1 N at 1.61 Å, 0 to 2 Nb at 2.25–2.74 Å
   O: 2 Nb at 1.75–2.20 Å
2) C2/c, 389.7 Å³ per formula unit, relative energy 4.7 kcal/mol; a = 17.790 Å, b = 8.664 Å, c = 10.813 Å, β = 110.7 °
   Nb: 3 to 4 O at 1.77–2.12 Å, 2 to 3 Cl at 2.25–3.13 Å
   N: 1 Cl at 1.62 Å
   Cl: 1 to 2 Nb at 2.25–3.13 Å, 0 to 1 N at 1.62 Å
   O: 2 Nb at 1.77–2.12 Å